# Crystal structure (calculated, from a machine-learned potential, ±0.07 eV/atom)

ThGa2
Space group I4_1/amd (No. 141), 12 atoms in the conventional cell, origin choice 2
Cell: a = 4.227 Å, c = 14.618 Å
Th ×4 at 0.0000 0.2500 0.8750; neighbours 12 Ga at 3.23 Å, 8 Th at 4.22 Å
Ga ×8 at 0.5000 0.2500 0.2081; neighbours 3 Ga at 2.43 Å, 6 Th at 3.23 Å
Volume 65.3 Å³ per formula unit, formation energy −0.786 eV/atom
Same arrangement of atoms: USi2, NdSi2

* * *

# Crystal structure (±5 kJ/mol per atom)

Ti5Ga4
Space group P6_3/mcm (No. 193), 18 atoms in the conventional cell
Cell: a = 7.838 Å, c = 5.434 Å
Ti ×4 at 0.3333 0.6667 0.0000; neighbours 8 Ti at 2.72–3.13 Å, 6 Ga at 2.81 Å
Ti ×6 at 0.2843 0.0000 0.2500; neighbours 7 Ga at 2.61–2.82 Å, 10 Ti at 3.13–3.86 Å
Ga ×2 at 0.0000 0.0000 0.0000; neighbours 6 Ti at 2.61 Å, 2 Ga at 2.72 Å
Ga ×6 at 0.6217 0.0000 0.2500; neighbours 9 Ti at 2.64–2.82 Å
Volume 144.5 Å³ per formula unit, formation energy -414 kJ/mol